Isostructural Zr5TSb3, T = Fe, Co, Ni, Cu and Zn, P6_3/mcm (No. 193) (computed, from a machine-learned potential, ±0.05 eV per atom)

| compound | a (Å) | c (Å) | volume per formula unit (Å³) | formation energy from the elements (eV per formula unit) |
| --- | --- | --- | --- | --- |
| Zr5FeSb3 | 8.566 | 5.749 | 182.7 | -6.73 |
| Zr5CoSb3 | 8.542 | 5.742 | 181.4 | -7.24 |
| Zr5NiSb3 | 8.528 | 5.761 | 181.4 | -7.64 |
| Zr5CuSb3 | 8.530 | 5.789 | 182.4 | -7.38 |
| Zr5ZnSb3 | 8.562 | 5.807 | 184.3 | -7.63 |

* * *

Relaxed crystal structure (±0.03 eV per atom)

### Ba8Zr3Sb4O24
Space group I4/mmm (No. 139), 78 atoms in the conventional cell
Cell: a = 8.226 Å, c = 16.568 Å
Ba ×16 at 0.2334 0.2334 0.1181
Zr ×4 at 0.5000 0.0000 0.2500
Zr ×2 at 0.0000 0.0000 0.5000
Sb ×4 at 0.0000 0.0000 0.2571
Sb ×4 at 0.0000 0.5000 0.5000
O ×8 at 0.5000 0.7528 0.0000
O ×8 at 0.7300 0.0000 0.0000
O ×8 at 0.5000 0.0000 0.3763
O ×16 at 0.2457 0.0000 0.2564
O ×4 at 0.0000 0.0000 0.1419
O ×4 at 0.5000 0.5000 0.1253
Volume 560.6 Å³ per formula unit, formation energy -115.33 eV per formula unit

* * *

Relaxed crystal structures (±5 kJ/mol per atom)

Zr2Cu3Sb3
Space group P4mm (No. 99), 8 atoms in the conventional cell
Cell: a = 4.159 Å, c = 8.733 Å
Zr ×1 at 0.0000 0.0000 0.7617; neighbours 8 Sb at 3.05–3.08 Å, 5 Cu at 3.23–3.84 Å, 4 Zr at 4.16 Å
Zr ×1 at 0.5000 0.5000 0.2642; neighbours 8 Cu at 2.80–2.98 Å, 5 Sb at 2.99–3.44 Å, 4 Zr at 4.16 Å
Cu ×2 at 0.0000 0.5000 0.4785; neighbours 6 Cu at 2.49–2.94 Å, 2 Sb at 2.61 Å, 4 Zr at 2.80–3.23 Å
Cu ×1 at 0.0000 0.0000 0.3224; neighbours 4 Cu at 2.49 Å, 5 Zr at 2.98–3.84 Å, 4 Sb at 3.38 Å
Sb ×2 at 0.0000 0.5000 0.0180; neighbours 4 Sb at 2.94 Å, 4 Zr at 2.99–3.05 Å, 2 Cu at 3.38 Å
Sb ×1 at 0.5000 0.5000 0.6586; neighbours 4 Cu at 2.61 Å, 5 Zr at 3.08–3.44 Å
Volume 151.0 Å³ per formula unit, formation energy -241 kJ/mol

ErRu2Si2
Space group I4/mmm (No. 139), 10 atoms in the conventional cell
Cell: a = 4.146 Å, c = 9.406 Å
Er ×2 at 0.5000 0.5000 0.5000; neighbours 8 Ru at 3.13 Å, 10 Si at 3.18–3.47 Å, 4 Er at 4.15 Å
Si ×4 at 0.5000 0.5000 0.1312; neighbours 4 Ru at 2.36 Å, 1 Si at 2.47 Å, 5 Er at 3.18–3.47 Å
Ru ×4 at 0.5000 0.0000 0.2500; neighbours 4 Si at 2.36 Å, 4 Ru at 2.93 Å, 4 Er at 3.13 Å
Volume 80.8 Å³ per formula unit, formation energy -429 kJ/mol
Same arrangement of atoms: PrNi2As2, BaPd2Sb2, CePt2Si2, ThNi2Si2

CaCoP4O12
Space group C2/c (No. 15), 72 atoms in the conventional cell
Cell: a = 12.150 Å, b = 8.699 Å, c = 9.818 Å, β = 118.56 °
Ca ×4 at 0.5000 0.4501 0.7500; neighbours 6 O at 2.24–2.40 Å
Co ×4 at 0.2500 0.7500 0.0000; neighbours 6 O at 2.04–2.12 Å
P ×8 at 0.1913 0.5008 0.6977; neighbours 4 O at 1.47–1.59 Å
P ×8 at 0.5044 0.2197 0.4712; neighbours 4 O at 1.46–1.60 Å
O ×8 at 0.0858 0.3803 0.6773; neighbours 2 P at 1.59 Å
O ×8 at 0.1231 0.6103 0.5514; neighbours 2 P at 1.59 Å
O ×8 at 0.2327 0.5844 0.8439; neighbours 1 P at 1.47 Å, 1 Co at 2.04 Å
O ×8 at 0.2888 0.4167 0.6742; neighbours 1 P at 1.50 Å, 1 Co at 2.12 Å, 1 Ca at 2.32 Å
O ×8 at 0.9448 0.7370 0.5738; neighbours 1 P at 1.50 Å, 1 Co at 2.12 Å, 1 Ca at 2.40 Å
O ×8 at 0.5421 0.3597 0.4215; neighbours 1 P at 1.46 Å, 1 Ca at 2.24 Å
Volume 227.9 Å³ per formula unit, formation energy -4442 kJ/mol